# Relaxed crystal structures (computed, ±0.05 eV/atom)

### VOF2
Space group P1 (No. 1), 24 atoms in the conventional cell
Cell: a = 5.122 Å, b = 5.286 Å, c = 12.506 Å, α = 87.80 °, β = 89.55 °, γ = 61.30 °
V ×1 at 0.3290 0.3572 0.6643; neighbours 2 O at 1.63–2.14 Å, 4 F at 1.87–1.96 Å
V ×1 at 0.3570 0.3071 0.1720; neighbours 2 O at 1.61–2.17 Å, 4 F at 1.91–1.95 Å
V ×1 at 0.6260 0.6992 0.8392; neighbours 2 O at 1.63 Å, 4 F at 1.91–2.10 Å
V ×1 at 0.6702 0.6362 0.3392; neighbours 2 O at 1.62–2.16 Å, 4 F at 1.91–1.94 Å
V ×1 at 0.0018 0.9955 0.5022; neighbours 4 F at 1.89–1.91 Å, 2 O at 1.99 Å
V ×1 at 0.0027 0.9815 0.0041; neighbours 2 O at 1.62–1.97 Å, 4 F at 1.95–1.99 Å
O ×1 at 0.0742 0.7016 0.0807; neighbours 2 V at 1.62–2.17 Å
O ×1 at 0.2636 0.6389 0.5886; neighbours 2 V at 1.63–1.99 Å
O ×1 at 0.4065 0.8018 0.9436; neighbours 2 V at 1.65–1.97 Å
O ×1 at 0.4434 0.9604 0.7509; neighbours 2 V at 1.63–2.14 Å
O ×1 at 0.7421 0.3509 0.4126; neighbours 2 V at 1.62–2.00 Å
O ×1 at 0.5665 0.0259 0.2463; neighbours 2 V at 1.61–2.16 Å
F ×1 at 0.1032 0.1751 0.1135; neighbours 2 V at 1.91–1.95 Å
F ×1 at 0.0572 0.5045 0.2798; neighbours 2 V at 1.91–1.95 Å
F ×1 at 0.2149 0.1775 0.5529; neighbours 2 V at 1.89–1.96 Å
F ×1 at 0.2602 0.8697 0.3817; neighbours 2 V at 1.91–1.94 Å
F ×1 at 0.4762 0.4495 0.7891; neighbours 2 V at 1.92–1.94 Å
F ×1 at 0.5846 0.2094 0.0434; neighbours 2 V at 1.92–1.96 Å
F ×1 at 0.5360 0.5438 0.2116; neighbours 2 V at 1.91–1.95 Å
F ×1 at 0.7429 0.1230 0.6197; neighbours 2 V at 1.89–1.96 Å
F ×1 at 0.9250 0.3305 0.9147; neighbours 2 V at 1.99–2.01 Å
F ×1 at 0.7857 0.8178 0.4476; neighbours 2 V at 1.91–1.94 Å
F ×1 at 0.9500 0.4929 0.7229; neighbours 2 V at 1.87–2.10 Å
F ×1 at 0.8811 0.8502 0.8795; neighbours 2 V at 1.91–1.95 Å
Volume 49.5 Å³ per formula unit, formation energy -2.837 eV/atom

---

### CaBi2O4
Space group P1 (No. 1), 14 atoms in the conventional cell
Cell: a = 3.491 Å, b = 5.823 Å, c = 11.288 Å, α = 90.34 °, β = 90.48 °, γ = 107.18 °
Ca ×1 at 0.1927 0.7640 0.2574; neighbours 5 O at 2.27–2.48 Å
Ca ×1 at 0.4559 0.2317 0.7238; neighbours 6 O at 2.31–2.51 Å
Bi ×1 at 0.1179 0.7247 0.9105; neighbours 6 O at 2.18–2.89 Å
Bi ×1 at 0.4187 0.2738 0.0788; neighbours 6 O at 2.16–2.92 Å
Bi ×1 at 0.6411 0.7503 0.5904; neighbours 5 O at 2.05–2.75 Å
Bi ×1 at 0.8947 0.2723 0.4109; neighbours 5 O at 2.03–2.78 Å
O ×1 at 0.1072 0.5179 0.6730; neighbours 2 Bi at 2.17–2.58 Å, 2 Ca at 2.41–2.46 Å
O ×1 at 0.5714 0.4822 0.3164; neighbours 3 Bi at 2.17–2.92 Å, 2 Ca at 2.40–2.48 Å
O ×1 at 0.1212 0.5502 0.0856; neighbours 3 Bi at 2.16–2.50 Å, 1 Ca at 2.27 Å
O ×1 at 0.5624 0.4307 0.9045; neighbours 3 Bi at 2.17–2.63 Å, 1 Ca at 2.31 Å
O ×1 at 0.8186 0.9553 0.7404; neighbours 2 Bi at 2.05–2.72 Å, 2 Ca at 2.33 Å
O ×1 at 0.8188 0.0226 0.2799; neighbours 1 Bi at 2.03 Å, 2 Ca at 2.27 Å
O ×1 at 0.8957 0.9869 0.0055; neighbours 4 Bi at 2.19–2.89 Å
O ×1 at 0.3838 0.0373 0.5229; neighbours 4 Bi at 2.25–2.78 Å, 1 Ca at 2.51 Å
Volume 109.6 Å³ per formula unit, formation energy -1.728 eV/atom

---

### DyEr3
Space group P6_3/mmc (No. 194), 8 atoms in the conventional cell
Cell: a = 7.055 Å, c = 5.596 Å
Dy ×2 at 0.3333 0.6667 0.7500; neighbours 12 Er at 3.46–3.53 Å
Er ×6 at 0.1663 0.3327 0.2500; neighbours 8 Er at 3.46–3.53 Å, 4 Dy at 3.46–3.53 Å
Volume 120.6 Å³ per formula unit, formation energy -0.003 eV/atom
Same arrangement of atoms: Y3Lu, ZnSn3, HoEr3, SrNd3

---

### Zr6PI14
Space group Cmce (No. 64), 84 atoms in the conventional cell
Cell: a = 15.843 Å, b = 14.195 Å, c = 12.851 Å
Zr ×16 at 0.8874 0.4320 0.8851; neighbours 1 P at 2.51 Å, 5 I at 2.86–3.05 Å
Zr ×8 at 0.5000 0.6440 0.6061; neighbours 1 P at 2.46 Å, 5 I at 2.86–3.25 Å
P ×4 at 0.5000 0.0000 0.0000; neighbours 6 Zr at 2.46–2.51 Å
I ×16 at 0.3741 0.5895 0.7540; neighbours 2 Zr at 2.86 Å
I ×16 at 0.3737 0.7542 0.9919; neighbours 2 Zr at 2.87 Å
I ×8 at 0.7500 0.3437 0.7500; neighbours 2 Zr at 3.05 Å
I ×8 at 0.7456 0.5000 0.0000; neighbours 2 Zr at 2.86 Å
I ×8 at 0.5000 0.8430 0.7312; neighbours 3 Zr at 2.95–3.25 Å
Volume 722.5 Å³ per formula unit, formation energy -1.176 eV/atom